Crystal structures (calculated, ±0.7 kcal/mol per atom)

Na2YNb3Si2P4O24
Space group P1 (No. 1), 108 atoms in the conventional cell
Cell: a = 8.755 Å, b = 8.758 Å, c = 22.395 Å, α = 89.97 °, β = 89.82 °, γ = 60.09 °
Na: neighbours 6 to 7 O at 2.34–2.93 Å
Y: neighbours 6 O at 2.12–2.28 Å
Nb: neighbours 6 O at 1.86–2.08 Å
Si: neighbours 4 O at 1.56–1.67 Å
P: neighbours 4 O at 1.49–1.59 Å
O: neighbours 0 to 1 P at 1.49–1.59 Å, 0 to 1 Y at 2.12–2.28 Å, 0 to 1 Nb at 1.86–2.08 Å, 0 to 1 Si at 1.56–1.67 Å, 0 to 1 Na at 2.34–2.93 Å
Volume 496.1 Å³ per formula unit, formation energy −2370 kcal/mol

Ag2MoO4
Space group Fd-3m (No. 227), 56 atoms in the conventional cell, origin choice 2
Cell: a = 9.272 Å
Ag ×16 at 0.5000 0.5000 0.5000
Mo ×8 at 0.3750 0.8750 0.3750
O ×32 at 0.0147 0.5147 0.7353
Volume 99.6 Å³ per formula unit, formation energy −201 kcal/mol